Polymorphs of Cu2Cr3NbS8 (computed, machine-learned potential, ±9 kJ/mol)

1) P1, 238.3 Å³ per formula unit, energy above the lowest 184.7 kJ/mol
   Nb: 6 S at 2.35–2.59 Å
   Cr: 6 S at 2.34–2.58 Å
   Cu: 4 S at 2.27–2.47 Å
   S: 1 to 3 Cr at 2.34–2.58 Å, 0 to 2 Cu at 2.27–2.47 Å, 0 to 2 Nb at 2.35–2.59 Å

2) P2_1, 237.4 Å³ per formula unit, energy above the lowest 291.9 kJ/mol
   Nb: 6 S at 2.37–2.56 Å
   Cr: 5 to 6 S at 2.29–2.51 Å
   Cu: 4 to 5 S at 2.24–2.52 Å
   S: 0 to 2 Cu at 2.24–2.52 Å, 1 to 3 Cr at 2.29–2.51 Å, 0 to 1 Nb at 2.37–2.56 Å

3) Pmc2_1, 235.4 Å³ per formula unit, energy above the lowest 230.1 kJ/mol
   Nb: 6 S at 2.35–2.82 Å
   Cr: 6 S at 2.40–2.59 Å
   Cu: 4 to 5 S at 2.29–2.49 Å
   S: 0 to 2 Nb at 2.35–2.82 Å, 0 to 3 Cu at 2.29–2.49 Å, 0 to 4 Cr at 2.40–2.59 Å

4) Pmn2_1, 242.7 Å³ per formula unit, energy above the lowest 0.0 kJ/mol
   Nb: 6 S at 2.37–2.54 Å
   Cr: 6 S at 2.38–2.43 Å
   Cu: 4 S at 2.22–2.29 Å
   S: 1 Cu at 2.22–2.29 Å, 2 to 3 Cr at 2.38–2.43 Å, 0 to 1 Nb at 2.37–2.54 Å

---

Polymorphs of Cu2Cr3TaS8 (±7 meV/atom)

A) Pc, 249.8 Å³ per formula unit, energy above the lowest 65 meV/atom; a = 6.924 Å, b = 5.939 Å, c = 12.648 Å, β = 106.1 °
   Ta: 6 S at 2.38–2.58 Å
   Cr: 6 S at 2.34–2.47 Å
   Cu: 4 S at 2.19–2.42 Å
   S: 0 to 1 Ta at 2.38–2.58 Å, 1 Cu at 2.19–2.42 Å, 2 to 3 Cr at 2.34–2.47 Å

B) P2_1, 247.6 Å³ per formula unit, energy above the lowest 158 meV/atom; a = 3.466 Å, b = 12.914 Å, c = 11.061 Å, β = 90.5 °
   Ta: 6 S at 2.35–2.51 Å
   Cr: 6 S at 2.34–2.60 Å
   Cu: 4 to 5 S at 2.20–2.87 Å
   S: 1 to 3 Cr at 2.34–2.60 Å, 0 to 2 Cu at 2.20–2.87 Å, 0 to 2 Ta at 2.35–2.51 Å

C) P2/m, 235.6 Å³ per formula unit, energy above the lowest 77 meV/atom; a = 5.802 Å, b = 6.854 Å, c = 5.925 Å, β = 90.4 °
   Ta: 6 S at 2.44 Å
   Cr: 6 S at 2.38–2.43 Å
   Cu: 6 S at 2.44–2.57 Å
   S: 2 to 3 Cr at 2.38–2.43 Å, 0 to 1 Ta at 2.44 Å, 1 to 2 Cu at 2.44–2.57 Å

D) P1, 255.6 Å³ per formula unit, energy above the lowest 224 meV/atom; a = 6.138 Å, b = 7.033 Å, c = 12.253 Å, α = 75.1 °, β = 89.8 °, γ = 89.7 °
   Ta: 4 to 6 S at 2.26–2.74 Å, 0 to 1 Cu at 2.84 Å
   Cr: 4 to 6 S at 2.22–2.55 Å
   Cu: 3 to 6 S at 2.19–2.77 Å, 0 to 1 Ta at 2.84 Å
   S: 0 to 2 Cu at 2.19–2.77 Å, 1 to 3 Cr at 2.22–2.55 Å, 0 to 1 Ta at 2.26–2.74 Å

E) Pmn2_1, 243.5 Å³ per formula unit, energy above the lowest 121 meV/atom; a = 3.476 Å, b = 11.149 Å, c = 12.565 Å
   Ta: 6 S at 2.40–2.48 Å
   Cr: 6 S at 2.32–2.46 Å
   Cu: 3 S at 2.21–2.34 Å
   S: 1 to 3 Cr at 2.32–2.46 Å, 0 to 2 Ta at 2.40–2.48 Å, 0 to 1 Cu at 2.21–2.34 Å

F) P-1, 266.8 Å³ per formula unit, energy above the lowest 396 meV/atom; a = 6.457 Å, b = 7.051 Å, c = 11.872 Å, α = 89.9 °, β = 81.8 °, γ = 86.0 °
   Ta: 6 S at 2.42–2.56 Å, 1 Cr at 2.70 Å
   Cr: 4 to 6 S at 2.09–2.61 Å, 0 to 1 Ta at 2.70 Å
   Cu: 4 S at 2.23–2.39 Å
   S: 1 Cu at 2.23–2.39 Å, 1 to 3 Cr at 2.09–2.61 Å, 0 to 1 Ta at 2.42–2.56 Å

G) P1, 255.1 Å³ per formula unit, energy above the lowest 249 meV/atom; a = 6.128 Å, b = 6.959 Å, c = 12.038 Å, α = 95.2 °, β = 93.4 °, γ = 90.7 °
   Ta: 6 S at 2.27–2.91 Å
   Cr: 4 to 6 S at 2.21–2.58 Å
   Cu: 3 to 6 S at 2.18–2.91 Å
   S: 0 to 2 Cu at 2.18–2.91 Å, 0 to 2 Ta at 2.27–2.91 Å, 1 to 3 Cr at 2.21–2.58 Å

H) Pmna, 243.2 Å³ per formula unit, energy above the lowest 0 meV/atom; a = 7.058 Å, b = 6.958 Å, c = 9.903 Å
   Ta: 6 S at 2.44 Å
   Cr: 6 S at 2.38–2.42 Å
   Cu: 4 S at 2.24–2.28 Å
   S: 1 Cu at 2.24–2.28 Å, 2 to 3 Cr at 2.38–2.42 Å, 0 to 1 Ta at 2.44 Å

---

Polymorphs of Cu2CrO6 (±1.4 kcal/mol)

1) Pc, 101.8 Å³ per formula unit, energy above the lowest 0.0 kcal/mol; a = 5.721 Å, b = 5.014 Å, c = 14.777 Å, β = 106.2 °
   Cr: 4 O at 1.59–1.77 Å
   Cu: 6 O at 1.81–2.42 Å
   O: 0 to 1 Cr at 1.59–1.77 Å, 1 to 3 Cu at 1.81–2.42 Å
2) Cmcm, 114.5 Å³ per formula unit, energy above the lowest 10.9 kcal/mol; a = 5.500 Å, b = 9.034 Å, c = 9.215 Å
   Cr: 4 O at 1.58–1.77 Å
   Cu: 4 O at 1.80–1.85 Å
   O: 0 to 1 Cr at 1.58–1.77 Å, 0 to 2 Cu at 1.80–1.85 Å

---

Polymorphs of Cu2FeBO5

a) P1, 87.0 Å³ per formula unit, relative energy 2.5 kcal/mol
   Fe: 5 to 6 O at 1.91–2.11 Å
   Cu: 4 to 6 O at 1.87–2.47 Å
   B: 3 O at 1.36–1.39 Å
   O: 1 to 4 Cu at 1.87–2.47 Å, 0 to 3 Fe at 1.91–2.11 Å, 0 to 1 B at 1.36–1.39 Å
b) P2_1/c, 86.4 Å³ per formula unit, relative energy 0.0 kcal/mol
   Fe: 6 O at 2.00–2.06 Å
   Cu: 4 to 6 O at 1.92–2.46 Å
   B: 3 O at 1.37 Å
   O: 2 Cu at 1.92–2.46 Å, 0 to 2 Fe at 2.00–2.06 Å, 0 to 1 B at 1.37 Å

---

Polymorphs of Cu2FeGeS4 (±1.2 kcal/mol)

A) I-4, 148.3 Å³ per formula unit, relative energy 0.8 kcal/mol; a = 5.272 Å, c = 10.672 Å
   Fe (0.000, 0.500, 0.750): 4 S at 2.33 Å
   Cu (0.500, 0.000, 0.750): 4 S at 2.30 Å
   Cu (0.500, 0.500, 0.000): 4 S at 2.31 Å
   Ge (0.500, 0.500, 0.500): 4 S at 2.23 Å
   S (0.754, 0.759, 0.878): 1 Ge at 2.23 Å, 2 Cu at 2.30 Å, 1 Fe at 2.33 Å

B) I-42m, 148.1 Å³ per formula unit, relative energy 0.0 kcal/mol; a = 5.324 Å, c = 10.451 Å
   Fe (0.000, 0.000, 0.000): 4 S at 2.35 Å
   Cu (0.000, 0.500, 0.250): 4 S at 2.29 Å
   Ge (0.500, 0.500, 0.000): 4 S at 2.23 Å
   S (0.740, 0.260, 0.125): 1 Ge at 2.23 Å, 2 Cu at 2.29 Å, 1 Fe at 2.35 Å

---

Polymorphs of Cu2FeS2 (±0.8 kcal/mol)

A) Cm, 81.9 Å³ per formula unit, relative energy 0.2 kcal/mol; a = 13.401 Å, b = 7.733 Å, c = 7.741 Å, β = 125.3 °
   Fe: 3 S at 2.31 Å, 3 Fe at 2.57–2.60 Å
   Cu: 4 S at 2.22–2.38 Å
   S: 0 to 2 Fe at 2.31 Å, 4 Cu at 2.22–2.38 Å

B) F-43m, 82.3 Å³ per formula unit, relative energy 0.0 kcal/mol; a = 10.962 Å
   Fe: 4 S at 2.33 Å
   Cu: 3 to 4 S at 2.22–2.39 Å
   S: 0 to 4 Cu at 2.22–2.39 Å, 0 to 4 Fe at 2.33 Å